YTaO4 polymorphs (calculated, ±7 meV/atom)

a) P2/c, 72.7 Å³ per formula unit, relative energy 0 meV/atom; a = 5.102 Å, b = 5.427 Å, c = 5.284 Å, β = 96.6 °
   Y (0.500, 0.765, 0.750): 8 O at 2.28–2.51 Å
   Ta (0.000, 0.305, 0.750): 6 O at 1.86–2.20 Å
   O (0.751, 0.083, 0.599): 1 Ta at 1.86 Å, 2 Y at 2.28–2.34 Å
   O (0.768, 0.563, 0.493): 2 Ta at 1.98–2.20 Å, 2 Y at 2.31–2.51 Å

b) C2/c, 72.5 Å³ per formula unit, relative energy 6 meV/atom; a = 6.945 Å, b = 10.894 Å, c = 5.041 Å, β = 130.5 °
   Y (0.500, 0.368, 0.250): 8 O at 2.28–2.44 Å
   Ta (0.000, 0.399, 0.250): 6 O at 1.86–2.30 Å
   O (0.242, 0.469, 0.715): 2 Ta at 1.95–2.30 Å, 2 Y at 2.33–2.44 Å
   O (0.843, 0.710, 0.840): 1 Ta at 1.86 Å, 2 Y at 2.28–2.35 Å


YTaW2O8 polymorphs

A) P2/c, 139.6 Å³ per formula unit, energy above the lowest 0 meV/atom; a = 5.086 Å, b = 5.593 Å, c = 10.643 Å, β = 112.7 °
   Y: 8 O at 2.17–3.07 Å
   Ta: 6 O at 1.97–2.02 Å
   W: 6 O at 1.93–2.08 Å, 1 W at 2.57 Å
   O: 0 to 1 Ta at 1.97–2.02 Å, 1 to 2 W at 1.93–2.08 Å, 1 Y at 2.17–3.07 Å
B) P1, 148.7 Å³ per formula unit, energy above the lowest 109 meV/atom; a = 4.974 Å, b = 5.361 Å, c = 5.994 Å, α = 76.0 °, β = 88.5 °, γ = 73.7 °
   Y: 6 O at 2.16–2.39 Å
   Ta: 6 O at 1.92–2.21 Å, 1 W at 2.66 Å
   W: 6 O at 1.81–2.25 Å, 1 W at 2.66 Å, 0 to 1 Ta at 2.66 Å
   O: 1 to 2 W at 1.81–2.25 Å, 0 to 1 Y at 2.16–2.39 Å, 0 to 1 Ta at 1.92–2.21 Å


YTc2Cl8O9 polymorphs (±3 kcal/mol)

a) P2_1, 414.7 Å³ per formula unit, relative energy 4.0 kcal/mol
   Y: 4 O at 2.04–2.79 Å, 5 Cl at 2.77–3.50 Å
   Tc: 1 Tc at 2.15 Å, 4 Cl at 2.25–2.42 Å
   Cl: 1 Tc at 2.25–2.42 Å, 0 to 1 Y at 2.77–3.50 Å, 0 to 1 O at 1.61 Å
   O: 0 to 2 O at 1.20–1.46 Å, 0 to 1 Cl at 1.61 Å, 0 to 1 Y at 2.04–2.79 Å
b) P2_1, 408.0 Å³ per formula unit, relative energy 0.0 kcal/mol
   Y: 5 O at 2.17–2.78 Å, 5 Cl at 2.80–3.51 Å
   Tc: 1 Tc at 2.15 Å, 4 Cl at 2.25–2.42 Å
   Cl: 1 Tc at 2.25–2.42 Å, 0 to 1 Y at 2.80–3.51 Å, 0 to 1 O at 1.60 Å
   O: 0 to 1 Cl at 1.60 Å, 0 to 1 Y at 2.17–2.78 Å, 0 to 2 O at 1.20–1.35 Å


YTcN3 polymorphs (±3 kJ/mol)

a) Amm2, 58.1 Å³ per formula unit, energy above the lowest 0.0 kJ/mol
   Y: 7 N at 2.34–2.48 Å
   Tc: 6 N at 2.03–2.14 Å
   N: 0 to 1 N at 1.34 Å, 2 Tc at 2.03–2.14 Å, 2 to 3 Y at 2.34–2.48 Å

b) P-1, 70.3 Å³ per formula unit, energy above the lowest 8.9 kJ/mol
   Y: 6 to 7 N at 2.24–2.60 Å
   Tc: 4 N at 1.73–1.97 Å
   N: 1 to 2 Tc at 1.73–1.97 Å, 1 to 3 Y at 2.24–2.60 Å